Crystal structure (calculated, from a machine-learned potential, ±5 kJ/mol per atom)

### Na2Al2H4Si3O12
Space group Cc (No. 9), 92 atoms in the conventional cell
Cell: a = 6.552 Å, b = 18.398 Å, c = 9.775 Å, β = 109.58 °
Na ×4 at 0.5291 0.3423 0.0602; neighbours 6 O at 2.36–2.54 Å
Na ×4 at 0.9679 0.5953 0.4389; neighbours 6 O at 2.28–2.60 Å
Al ×4 at 0.5957 0.1612 0.1954; neighbours 4 O at 1.70–1.74 Å
Al ×4 at 0.7931 0.5276 0.0806; neighbours 4 O at 1.71–1.77 Å
Si ×4 at 0.3760 0.6234 0.0023; neighbours 4 O at 1.60–1.63 Å
Si ×4 at 0.7182 0.2813 0.4278; neighbours 4 O at 1.60–1.64 Å
Si ×4 at 0.9005 0.4122 0.3112; neighbours 4 O at 1.60–1.65 Å
H ×4 at 0.3778 0.4782 0.1009; neighbours 1 O at 0.98 Å
H ×4 at 0.5689 0.3207 0.7893; neighbours 1 O at 0.97 Å
H ×4 at 0.2854 0.4349 0.2048; neighbours 1 O at 0.97 Å
H ×4 at 0.2592 0.2294 0.3790; neighbours 1 O at 0.97 Å
O ×4 at 0.8217 0.1528 0.1402; neighbours 1 Si at 1.60 Å, 1 Al at 1.74 Å
O ×4 at 0.6814 0.1996 0.3685; neighbours 1 Si at 1.60 Å, 1 Al at 1.74 Å, 2 Na at 2.54–2.60 Å
O ×4 at 0.5209 0.4487 0.5410; neighbours 1 Si at 1.60 Å, 1 Al at 1.75 Å
O ×4 at 0.4151 0.2214 0.0776; neighbours 1 Si at 1.60 Å, 1 Al at 1.74 Å, 1 Na at 2.37 Å
O ×4 at 0.4942 0.3106 0.4458; neighbours 2 Si at 1.63 Å
O ×4 at 0.3097 0.4325 0.1127; neighbours 2 H at 0.97 Å, 2 Na at 2.36 Å
O ×4 at 0.1590 0.3943 0.3639; neighbours 2 Si at 1.63 Å
O ×4 at 0.1869 0.1839 0.3816; neighbours 2 H at 0.97 Å, 2 Na at 2.36–2.38 Å
O ×4 at 0.9710 0.5814 0.2077; neighbours 2 Al at 1.70 Å, 1 Na at 2.28 Å
O ×4 at 0.2715 0.1645 0.8108; neighbours 2 Si at 1.64 Å, 1 Na at 2.43 Å
O ×4 at 0.8226 0.4368 0.1430; neighbours 1 Si at 1.61 Å, 1 Al at 1.77 Å, 2 Na at 2.52–2.55 Å
O ×4 at 0.8486 0.4707 0.4165; neighbours 1 Si at 1.60 Å, 1 Al at 1.76 Å, 1 Na at 2.41 Å
Volume 277.6 Å³ per formula unit, formation energy -5802 kJ/mol

* * *

Crystal structures (±1.2 kcal/mol per atom)

### GdAl22O34
Space group P-1 (No. 2), 57 atoms in the conventional cell
Cell: a = 5.570 Å, b = 9.678 Å, c = 11.607 Å, α = 97.92 °, β = 103.52 °, γ = 90.20 °
Gd ×1 at 0.5000 0.5000 0.5000
Al ×1 at 0.0000 0.0000 0.0000
Al ×2 at 0.6035 0.7033 0.2183
Al ×2 at 0.8529 0.9510 0.2169
Al ×2 at 0.3550 0.9515 0.2163
Al ×1 at 0.5000 0.5000 0.0000
Al ×2 at 0.4758 0.8259 0.9510
Al ×2 at 0.3307 0.7771 0.6493
Al ×2 at 0.1697 0.7251 0.3531
Al ×2 at 0.1029 0.2022 0.2146
Al ×2 at 0.3450 0.4490 0.2052
Al ×2 at 0.8548 0.4510 0.2170
Al ×2 at 0.0242 0.6759 0.0530
O ×2 at 0.8625 0.9526 0.7153
O ×2 at 0.5548 0.8507 0.1126
O ×2 at 0.4559 0.6402 0.9015
O ×2 at 0.7157 0.9036 0.8989
O ×2 at 0.1882 0.9058 0.9013
O ×2 at 0.3688 0.4558 0.7108
O ×2 at 0.6130 0.6957 0.7071
O ×2 at 0.1118 0.7035 0.7124
O ×2 at 0.3588 0.9537 0.7073
O ×2 at 0.2938 0.7117 0.5008
O ×2 at 0.1476 0.5432 0.2939
O ×2 at 0.3873 0.7972 0.2891
O ×2 at 0.8893 0.7979 0.2944
O ×2 at 0.0513 0.3517 0.1086
O ×2 at 0.3121 0.5929 0.0999
O ×2 at 0.7843 0.5939 0.1045
O ×2 at 0.0467 0.8598 0.1005
Volume 602.1 Å³ per formula unit, formation energy -4498 kcal/mol

### LiRhTiO4
Space group Imma (No. 74), 28 atoms in the conventional cell
Cell: a = 5.898 Å, b = 6.058 Å, c = 8.180 Å
Li ×4 at 0.5000 0.2500 0.8714
Ti ×4 at 0.7500 0.2500 0.2500
Rh ×4 at 0.5000 0.0000 0.5000
O ×8 at 0.0000 0.0338 0.2497
O ×8 at 0.2309 0.2500 0.0117
Volume 73.1 Å³ per formula unit, formation energy -364 kcal/mol

### CuPbYS3
Space group Cmcm (No. 63), 24 atoms in the conventional cell
Cell: a = 3.890 Å, b = 12.825 Å, c = 10.131 Å
Y ×4 at 0.0000 0.5000 0.0000
Cu ×4 at 0.0000 0.0310 0.7500
Pb ×4 at 0.5000 0.2473 0.7500
S ×4 at 0.5000 0.0773 0.2500
S ×8 at 0.5000 0.3605 0.4341
Volume 126.3 Å³ per formula unit, formation energy -177 kcal/mol

### PrMn2Ge2
Space group I4/mmm (No. 139), 10 atoms in the conventional cell
Cell: a = 4.107 Å, c = 10.904 Å
Pr ×2 at 0.5000 0.5000 0.5000
Mn ×4 at 0.5000 0.0000 0.7500
Ge ×4 at 0.0000 0.0000 0.6173
Volume 92.0 Å³ per formula unit, formation energy -71 kcal/mol

### NaEuGeO4
Space group Pnma (No. 62), 28 atoms in the conventional cell
Cell: a = 11.528 Å, b = 6.547 Å, c = 5.272 Å
Na ×4 at 0.5000 0.0000 0.0000
Eu ×4 at 0.2215 0.7500 0.9980
Ge ×4 at 0.4050 0.7500 0.4395
O ×4 at 0.5452 0.7500 0.3178
O ×4 at 0.3926 0.7500 0.7656
O ×8 at 0.3300 0.5451 0.2896
Volume 99.5 Å³ per formula unit, formation energy -424 kcal/mol

### SmCo5P3
Space group Pnma (No. 62), 36 atoms in the conventional cell
Cell: a = 11.773 Å, b = 3.661 Å, c = 10.326 Å
Sm ×4 at 0.2032 0.7500 0.0838
Co ×4 at 0.4893 0.7500 0.2135
Co ×4 at 0.9886 0.7500 0.9062
Co ×4 at 0.6761 0.7500 0.7199
Co ×4 at 0.1971 0.7500 0.3830
Co ×4 at 0.4327 0.7500 0.9677
P ×4 at 0.6115 0.7500 0.9180
P ×4 at 0.3698 0.7500 0.7725
P ×4 at 0.8914 0.7500 0.1024
Volume 111.3 Å³ per formula unit, formation energy -173 kcal/mol